## Relaxed crystal structures (computed, machine-learned potential, ±5 kJ/mol per atom)

KCe3
Space group Pm-3m (No. 221), 4 atoms in the conventional cell
Cell: a = 5.362 Å
K ×1; neighbours 12 Ce at 3.79 Å
Ce ×3; neighbours 8 Ce at 3.79 Å, 4 K at 3.79 Å
Volume 154.1 Å³ per formula unit, formation energy 203 kJ/mol

KNiLaCeO6
Space group F-43m (No. 216), 40 atoms in the conventional cell
Cell: a = 8.017 Å
K ×4; neighbours 12 O at 2.84 Å
La ×4; neighbours 12 O at 2.84 Å
Ce ×4; neighbours 6 O at 2.15 Å
Ni ×4; neighbours 6 O at 1.86 Å
O ×24; neighbours 1 Ni at 1.86 Å, 1 Ce at 2.15 Å, 2 K at 2.84 Å, 2 La at 2.84 Å
Volume 128.8 Å³ per formula unit, formation energy -2393 kJ/mol

KMg6Ce
Space group P-6m2 (No. 187), 8 atoms in the conventional cell
Cell: a = 7.010 Å, c = 5.324 Å
K ×1; neighbours 12 Mg at 3.47–3.51 Å, 6 Ce at 4.84 Å
Ce ×1; neighbours 12 Mg at 3.36–3.51 Å, 6 K at 4.84 Å
Mg ×3; neighbours 6 Mg at 3.28–3.45 Å, 2 Ce at 3.36 Å, 2 K at 3.51 Å
Mg ×3; neighbours 6 Mg at 3.16–3.28 Å, 2 K at 3.47 Å, 2 Ce at 3.51 Å
Volume 226.6 Å³ per formula unit, formation energy 62 kJ/mol